Crystal structures of K6Nb11O30 (computed, from a machine-learned potential, ±7 kcal/mol)

A) P1, 639.5 Å³ per formula unit, energy above the lowest 35.4 kcal/mol; a = 3.956 Å, b = 12.672 Å, c = 12.757 Å, α = 89.9 °, β = 89.8 °, γ = 89.9 °
   K: 12 to 14 O at 2.69–3.53 Å
   Nb: 6 to 7 O at 1.81–2.73 Å, 0 to 1 Nb at 2.88 Å
   O: 2 to 4 Nb at 1.81–2.73 Å, 2 to 4 K at 2.69–3.53 Å

B) P1, 628.2 Å³ per formula unit, energy above the lowest 0.0 kcal/mol; a = 7.962 Å, b = 12.552 Å, c = 12.573 Å, α = 90.0 °, β = 90.1 °, γ = 90.0 °
   K: 12 to 15 O at 2.70–3.48 Å
   Nb: 6 to 7 O at 1.81–2.19 Å
   O: 2 to 3 Nb at 1.81–2.19 Å, 2 to 4 K at 2.70–3.48 Å

* * *

Crystal structures of K7Fe4Te8 (±7 meV/atom)

a) Pbcn, 639.3 Å³ per formula unit, energy above the lowest 0 meV/atom; a = 17.230 Å, b = 8.685 Å, c = 17.089 Å
   K: 6 to 8 Te at 3.39–4.15 Å, 0 to 4 Fe at 3.56–4.00 Å, 4 to 6 K at 4.09–4.52 Å
   Fe: 4 Te at 2.56–2.68 Å, 3 Fe at 2.70–2.90 Å, 3 K at 3.56–4.00 Å
   Te: 1 to 3 Fe at 2.56–2.68 Å, 5 to 6 K at 3.39–4.15 Å

b) P4_2/nmc, 639.6 Å³ per formula unit, energy above the lowest 2 meV/atom; a = 12.159 Å, c = 8.653 Å
   K: 4 to 8 Te at 3.42–4.15 Å, 0 to 4 Fe at 3.59–3.73 Å, 4 to 6 K at 4.16–4.34 Å
   Fe: 4 Te at 2.55–2.66 Å, 3 Fe at 2.80–2.84 Å, 3 K at 3.59–3.73 Å
   Te: 1 to 3 Fe at 2.55–2.66 Å, 5 to 7 K at 3.42–4.15 Å

* * *

Crystal structures of K8MgMn4O16 (±19 kJ/mol)

A) P1, 478.6 Å³ per formula unit, relative energy 98.7 kJ/mol
   K: 6 to 9 O at 2.59–3.38 Å
   Mg: 4 O at 1.93–2.05 Å
   Mn: 4 O at 1.63–1.76 Å
   O: 1 Mn at 1.63–1.76 Å, 2 to 5 K at 2.59–3.38 Å, 0 to 1 Mg at 1.93–2.05 Å
B) P1, 471.0 Å³ per formula unit, relative energy 0.0 kJ/mol
   K: 7 to 9 O at 2.57–3.32 Å
   Mg: 5 O at 1.99–2.19 Å
   Mn: 4 O at 1.63–1.75 Å
   O: 1 Mn at 1.63–1.75 Å, 2 to 5 K at 2.57–3.32 Å, 0 to 1 Mg at 1.99–2.19 Å
C) P1, 482.7 Å³ per formula unit, relative energy 6.3 kJ/mol
   K: 7 to 9 O at 2.61–3.53 Å
   Mg: 5 O at 2.00–2.06 Å
   Mn: 4 O at 1.63–1.74 Å
   O: 1 Mn at 1.63–1.74 Å, 0 to 1 Mg at 2.00–2.06 Å, 3 to 5 K at 2.61–3.53 Å